Crystal structure (calculated, ±0.05 eV per atom)

### NbGa3
Space group I4/mmm (No. 139), 8 atoms in the conventional cell
Cell: a = 3.789 Å, c = 8.698 Å
Nb ×2 at 0.0000 0.0000 0.0000
Ga ×2 at 0.0000 0.0000 0.5000
Ga ×4 at 0.5000 0.0000 0.7500
Volume 62.4 Å³ per formula unit, formation energy -1.63 eV per formula unit